## Crystal structures (calculated, machine-learned potential, ±0.03 eV/atom)

In2AsSe
Space group C2/m (No. 12), 16 atoms in the conventional cell
Cell: a = 13.349 Å, b = 4.027 Å, c = 6.968 Å, β = 100.29 °
In ×2 at 0.0000 0.0000 0.0000; neighbours 4 As at 2.82 Å, 2 Se at 2.89 Å
In ×2 at 0.0000 0.5000 0.5000; neighbours 2 As at 2.78 Å, 4 Se at 2.89 Å
In ×4 at 0.7545 0.0000 0.2345; neighbours 3 As at 2.80–2.84 Å, 3 Se at 2.86–2.90 Å
As ×4 at 0.8807 0.5000 0.1299; neighbours 6 In at 2.78–2.84 Å
Se ×4 at 0.8695 0.0000 0.6216; neighbours 6 In at 2.86–2.90 Å
Volume 92.2 Å³ per formula unit, formation energy -0.377 eV/atom

---

MgV8Ge4O16F8
Space group P1 (No. 1), 37 atoms in the conventional cell
Cell: a = 4.992 Å, b = 9.011 Å, c = 9.426 Å, α = 89.74 °, β = 89.89 °, γ = 88.76 °
Mg ×1 at 0.8933 0.5441 0.0986; neighbours 4 O at 1.89–2.43 Å, 2 F at 1.93 Å, 1 Ge at 2.44 Å
V ×1 at 0.4102 0.0912 0.1306; neighbours 4 O at 1.94–2.02 Å, 2 F at 1.95 Å, 1 V at 2.85 Å
V ×1 at 0.6090 0.9140 0.8645; neighbours 2 F at 1.95 Å, 4 O at 1.98–2.05 Å
V ×1 at 0.9076 0.5910 0.3907; neighbours 4 O at 1.91–2.13 Å, 2 F at 1.99–2.02 Å
V ×1 at 0.0888 0.4116 0.6335; neighbours 2 F at 1.89–1.91 Å, 4 O at 1.98–2.10 Å
V ×1 at 0.4016 0.4080 0.1329; neighbours 4 O at 2.04–2.15 Å, 2 F at 2.04–2.07 Å, 1 V at 2.85 Å
V ×1 at 0.9065 0.9184 0.3683; neighbours 2 F at 1.93 Å, 4 O at 1.95–2.04 Å
V ×1 at 0.0984 0.0827 0.6274; neighbours 2 F at 1.94 Å, 4 O at 1.96–2.05 Å
V ×1 at 0.5727 0.5828 0.8634; neighbours 2 F at 1.98–2.01 Å, 4 O at 2.05–2.21 Å
Ge ×1 at 0.6043 0.2508 0.4455; neighbours 4 O at 1.74–1.77 Å
Ge ×1 at 0.9001 0.2376 0.9349; neighbours 4 O at 1.73–1.77 Å
Ge ×1 at 0.1197 0.7776 0.0585; neighbours 4 O at 1.69–1.79 Å, 1 Mg at 2.44 Å
Ge ×1 at 0.3936 0.7526 0.5602; neighbours 4 O at 1.74–1.77 Å
O ×1 at 0.7106 0.0847 0.9875; neighbours 1 Ge at 1.76 Å, 2 V at 2.01 Å
O ×1 at 0.7966 0.0927 0.4949; neighbours 1 Ge at 1.76 Å, 2 V at 1.96–2.04 Å
O ×1 at 0.7867 0.4083 0.4971; neighbours 1 Ge at 1.77 Å, 2 V at 1.98–2.03 Å
O ×1 at 0.2015 0.2422 0.0294; neighbours 1 Ge at 1.75 Å, 2 V at 1.94–2.06 Å
O ×1 at 0.2949 0.9259 0.0026; neighbours 1 Ge at 1.69 Å, 2 V at 2.01–2.04 Å
O ×1 at 0.2545 0.5990 0.0178; neighbours 1 Ge at 1.77 Å, 1 Mg at 2.03 Å, 2 V at 2.15 Å
O ×1 at 0.9476 0.2431 0.7526; neighbours 1 Ge at 1.73 Å, 2 V at 2.00–2.02 Å
O ×1 at 0.2914 0.2497 0.5333; neighbours 1 Ge at 1.77 Å, 2 V at 2.00 Å
O ×1 at 0.2065 0.9070 0.5009; neighbours 1 Ge at 1.75 Å, 2 V at 1.95–2.05 Å
O ×1 at 0.5531 0.2460 0.2630; neighbours 1 Ge at 1.74 Å, 2 V at 2.02–2.04 Å
O ×1 at 0.7963 0.7510 0.9817; neighbours 1 Ge at 1.79 Å, 2 V at 2.05–2.21 Å, 1 Mg at 2.21 Å
O ×1 at 0.2170 0.5924 0.5121; neighbours 1 Ge at 1.77 Å, 2 V at 1.92–2.10 Å
O ×1 at 0.7215 0.3992 0.9887; neighbours 1 Ge at 1.77 Å, 1 Mg at 1.89 Å, 2 V at 2.10–2.15 Å
O ×1 at 0.7047 0.7533 0.4688; neighbours 1 Ge at 1.77 Å, 2 V at 1.91–2.04 Å
O ×1 at 0.0415 0.7509 0.2410; neighbours 1 Ge at 1.78 Å, 2 V at 2.03–2.13 Å, 1 Mg at 2.43 Å
O ×1 at 0.4493 0.7609 0.7420; neighbours 1 Ge at 1.74 Å, 2 V at 1.98–2.05 Å
F ×1 at 0.0957 0.0585 0.2514; neighbours 2 V at 1.93–1.96 Å
F ×1 at 0.0716 0.4449 0.2570; neighbours 1 Mg at 1.94 Å, 2 V at 1.99–2.04 Å
F ×1 at 0.8985 0.5590 0.7400; neighbours 2 V at 1.91–2.01 Å
F ×1 at 0.4173 0.0577 0.7446; neighbours 2 V at 1.95 Å
F ×1 at 0.5956 0.9419 0.2470; neighbours 2 V at 1.94 Å
F ×1 at 0.6198 0.5630 0.2433; neighbours 1 Mg at 1.93 Å, 2 V at 2.02–2.07 Å
F ×1 at 0.3808 0.4277 0.7590; neighbours 2 V at 1.89–1.98 Å
F ×1 at 0.9288 0.9355 0.7465; neighbours 2 V at 1.94 Å
Volume 423.9 Å³ per formula unit, formation energy -2.526 eV/atom

---

IrN2Cl6
Space group Fm-3m (No. 225), 36 atoms in the conventional cell
Cell: a = 9.513 Å
Ir ×4 at 0.5000 0.5000 0.0000; neighbours 6 Cl at 2.27 Å
N ×8 at 0.2500 0.7500 0.2500
Cl ×24 at 0.5000 0.0000 0.2613; neighbours 1 Ir at 2.27 Å
Volume 215.2 Å³ per formula unit, formation energy 0.950 eV/atom

---

Ba2MgCu3SmO7
Space group Cm (No. 8), 28 atoms in the conventional cell
Cell: a = 28.362 Å, b = 3.802 Å, c = 3.886 Å, β = 95.37 °
Ba ×2 at 0.8169 0.5000 0.9112; neighbours 9 O at 2.71–2.93 Å
Ba ×2 at 0.0737 0.5000 0.0804; neighbours 8 O at 2.74–2.90 Å
Sm ×2 at 0.9451 0.5000 0.9933; neighbours 8 O at 2.41–2.44 Å
Mg ×2 at 0.7330 0.0000 0.4596; neighbours 3 O at 1.89–2.01 Å
Cu ×2 at 0.8849 0.0000 0.4522; neighbours 5 O at 1.92–2.46 Å
Cu ×2 at 0.0046 0.0000 0.5342; neighbours 4 O at 1.91–1.95 Å
Cu ×2 at 0.1557 0.0000 0.6059; neighbours 2 O at 1.80–1.81 Å
O ×2 at 0.7977 0.0000 0.3737; neighbours 1 Mg at 1.89 Å, 1 Cu at 2.46 Å, 4 Ba at 2.71–2.84 Å
O ×2 at 0.0922 0.0000 0.6022; neighbours 1 Cu at 1.80 Å, 4 Ba at 2.74–2.79 Å
O ×2 at 0.8929 0.0000 0.9573; neighbours 2 Cu at 1.95 Å, 2 Sm at 2.41 Å, 2 Ba at 2.87 Å
O ×2 at 0.9982 0.0000 0.0299; neighbours 2 Cu at 1.95 Å, 2 Sm at 2.42 Å, 2 Ba at 2.86 Å
O ×2 at 0.8940 0.5000 0.4588; neighbours 2 Cu at 1.92 Å, 2 Sm at 2.42 Å, 2 Ba at 2.90–2.93 Å
O ×2 at 0.9975 0.5000 0.5293; neighbours 2 Cu at 1.91 Å, 2 Sm at 2.44 Å, 2 Ba at 2.90 Å
O ×2 at 0.7193 0.5000 0.5842; neighbours 1 Cu at 1.81 Å, 2 Mg at 2.01 Å, 1 Ba at 2.93 Å
Volume 208.6 Å³ per formula unit, formation energy -2.205 eV/atom